Relaxed crystal structures (calculated, ±1.2 kcal/mol per atom)

### K2CdH4Se2O10
Space group P-1 (No. 2), 38 atoms in the conventional cell
Cell: a = 6.548 Å, b = 7.468 Å, c = 11.341 Å, α = 72.12 °, β = 74.62 °, γ = 70.06 °
K ×2 at 0.8003 0.7501 0.4023; neighbours 9 O at 2.74–3.42 Å
K ×2 at 0.7314 0.2647 0.0774; neighbours 8 O at 2.71–3.23 Å
Cd ×2 at 0.7517 0.9710 0.7486; neighbours 6 O at 2.25–2.32 Å
H ×2 at 0.6976 0.3711 0.6576; neighbours 1 O at 0.97 Å
H ×2 at 0.6578 0.3132 0.8020; neighbours 1 O at 0.98 Å
H ×2 at 0.6376 0.6648 0.7080; neighbours 1 O at 0.98 Å
H ×2 at 0.8244 0.5729 0.7914; neighbours 1 O at 0.97 Å
Se ×2 at 0.7382 0.7648 0.0836; neighbours 4 O at 1.62–1.65 Å
Se ×2 at 0.7393 0.2316 0.4249; neighbours 4 O at 1.62–1.65 Å
O ×2 at 0.9585 0.5998 0.1272; neighbours 1 Se at 1.62 Å, 2 K at 2.83–3.42 Å
O ×2 at 0.5616 0.6621 0.0732; neighbours 1 Se at 1.63 Å, 2 K at 2.71–2.78 Å
O ×2 at 0.8124 0.9099 0.9483; neighbours 1 Se at 1.65 Å, 1 Cd at 2.28 Å, 2 K at 2.80–3.23 Å
O ×2 at 0.6237 0.9024 0.1865; neighbours 1 Se at 1.65 Å, 1 Cd at 2.32 Å, 2 K at 2.74–2.85 Å
O ×2 at 0.8796 0.3505 0.4535; neighbours 1 Se at 1.62 Å, 2 K at 2.75 Å
O ×2 at 0.5020 0.3755 0.3881; neighbours 1 Se at 1.63 Å, 1 K at 2.80 Å
O ×2 at 0.6861 0.0566 0.5483; neighbours 1 Se at 1.65 Å, 1 Cd at 2.28 Å, 2 K at 2.99 Å
O ×2 at 0.8751 0.1253 0.3079; neighbours 1 Se at 1.65 Å, 1 Cd at 2.27 Å, 2 K at 2.79–2.84 Å
O ×2 at 0.7670 0.2812 0.7277; neighbours 2 H at 0.97 Å, 1 Cd at 2.29 Å, 1 K at 2.79 Å
O ×2 at 0.6922 0.6809 0.7756; neighbours 2 H at 0.97 Å, 1 Cd at 2.25 Å, 1 K at 2.80 Å
Volume 244.0 Å³ per formula unit, formation energy -584 kcal/mol

### LiCd2HSe2O7
Space group P2_1/c (No. 14), 52 atoms in the conventional cell
Cell: a = 5.767 Å, b = 10.171 Å, c = 11.408 Å, β = 90.16 °
Li ×4 at 0.3743 0.8100 0.8602; neighbours 4 O at 1.90–1.95 Å
Cd ×4 at 0.6256 0.8998 0.6032; neighbours 6 O at 2.23–2.43 Å
Cd ×4 at 0.1473 0.1171 0.7082; neighbours 6 O at 2.24–2.51 Å
H ×4 at 0.1739 0.9095 0.5530; neighbours 1 O at 0.97 Å
Se ×4 at 0.9001 0.6664 0.4950; neighbours 3 O at 1.69 Å
Se ×4 at 0.3816 0.5903 0.6525; neighbours 3 O at 1.69–1.71 Å
O ×4 at 0.9470 0.7473 0.6233; neighbours 1 Se at 1.70 Å, 2 Cd at 2.40–2.43 Å
O ×4 at 0.6387 0.7322 0.4605; neighbours 1 Se at 1.69 Å, 1 Li at 1.95 Å, 1 Cd at 2.36 Å
O ×4 at 0.0736 0.7518 0.4035; neighbours 1 Se at 1.69 Å, 1 Li at 1.91 Å, 1 Cd at 2.24 Å
O ×4 at 0.6237 0.4974 0.6634; neighbours 1 Se at 1.69 Å, 1 Li at 1.92 Å, 1 Cd at 2.32 Å
O ×4 at 0.4847 0.7245 0.7229; neighbours 1 Se at 1.69 Å, 1 Li at 1.90 Å, 2 Cd at 2.39–2.51 Å
O ×4 at 0.2074 0.5163 0.7538; neighbours 1 Se at 1.71 Å, 2 Cd at 2.23–2.33 Å
O ×4 at 0.2757 0.9844 0.5633; neighbours 1 H at 0.97 Å, 3 Cd at 2.24–2.31 Å
Volume 167.3 Å³ per formula unit, formation energy -410 kcal/mol

### CdH4N8
Space group P2_1/c (No. 14), 104 atoms in the conventional cell
Cell: a = 12.526 Å, b = 11.568 Å, c = 7.725 Å, β = 94.61 °
Cd ×4 at 0.3879 0.9631 0.7834; neighbours 6 N at 2.32–2.42 Å
Cd ×4 at 0.9049 0.5617 0.8389; neighbours 6 N at 2.28–2.43 Å
H ×4 at 0.7444 0.2682 0.6378; neighbours 1 N at 1.02 Å
H ×4 at 0.0882 0.8164 0.7441; neighbours 1 N at 1.02 Å
H ×4 at 0.5549 0.7992 0.8270; neighbours 1 N at 1.02 Å
H ×4 at 0.7877 0.1179 0.0372; neighbours 1 N at 1.02 Å
H ×4 at 0.8223 0.1612 0.3964; neighbours 1 N at 1.02 Å
H ×4 at 0.3595 0.4816 0.6349; neighbours 1 N at 1.02 Å
H ×4 at 0.6921 0.6241 0.4862; neighbours 1 N at 1.02 Å
H ×4 at 0.4890 0.3198 0.4797; neighbours 1 N at 1.02 Å
N ×4 at 0.1507 0.6319 0.2161; neighbours 2 H at 1.02 Å, 1 N at 1.44 Å, 1 Cd at 2.37 Å
N ×4 at 0.7621 0.1460 0.1520; neighbours 2 H at 1.02 Å, 1 N at 1.44 Å, 1 Cd at 2.35 Å
N ×4 at 0.1447 0.9563 0.2919; neighbours 2 N at 1.16–1.19 Å
N ×4 at 0.9780 0.7565 0.4099; neighbours 1 N at 1.18 Å, 1 Cd at 2.34 Å
N ×4 at 0.6707 0.8189 0.6220; neighbours 1 N at 1.15 Å
N ×4 at 0.4329 0.6242 0.9174; neighbours 2 N at 1.17 Å
N ×4 at 0.8845 0.8903 0.0449; neighbours 1 N at 1.17 Å, 1 Cd at 2.33 Å
N ×4 at 0.4754 0.5964 0.7941; neighbours 1 N at 1.17 Å, 1 Cd at 2.42 Å
N ×4 at 0.2112 0.9035 0.2315; neighbours 1 N at 1.16 Å
N ×4 at 0.3889 0.8426 0.5374; neighbours 1 N at 1.18 Å, 1 Cd at 2.36 Å
N ×4 at 0.9308 0.8161 0.9792; neighbours 2 N at 1.17 Å
N ×4 at 0.3008 0.3651 0.9986; neighbours 2 N at 1.15–1.20 Å
N ×4 at 0.0771 0.0117 0.3544; neighbours 1 N at 1.19 Å, 2 Cd at 2.31–2.43 Å
N ×4 at 0.5339 0.8605 0.9125; neighbours 2 H at 1.02 Å, 1 N at 1.44 Å, 1 Cd at 2.33 Å
N ×4 at 0.2720 0.0880 0.6254; neighbours 1 N at 1.20 Å, 2 Cd at 2.28–2.32 Å
N ×4 at 0.3731 0.0716 0.0340; neighbours 2 H at 1.02 Å, 1 N at 1.44 Å, 1 Cd at 2.33 Å
Volume 139.5 Å³ per formula unit, formation energy 86 kcal/mol

### Cd5H2N2O14
Space group P1 (No. 1), 23 atoms in the conventional cell
Cell: a = 5.275 Å, b = 7.791 Å, c = 8.622 Å, α = 63.22 °, β = 82.18 °, γ = 89.89 °
Cd ×1 at 0.9771 0.9359 0.2587; neighbours 4 O at 2.13–2.27 Å
Cd ×1 at 0.0223 0.1947 0.7416; neighbours 4 O at 2.13–2.28 Å
Cd ×1 at 0.4996 0.2693 0.0019; neighbours 6 O at 2.27–2.36 Å
Cd ×1 at 0.5005 0.8311 0.9991; neighbours 6 O at 2.22–2.32 Å
Cd ×1 at 0.0009 0.5583 0.9985; neighbours 6 O at 2.24–2.35 Å
H ×1 at 0.4498 0.8997 0.2963; neighbours 1 O at 0.97 Å
H ×1 at 0.5497 0.1982 0.7047; neighbours 1 O at 0.97 Å
N ×1 at 0.6641 0.6156 0.5584; neighbours 3 O at 1.22–1.29 Å
N ×1 at 0.3353 0.1739 0.4418; neighbours 3 O at 1.22–1.29 Å
O ×1 at 0.0976 0.8829 0.9148; neighbours 1 O at 1.53 Å, 3 Cd at 2.28–2.33 Å
O ×1 at 0.8977 0.2330 0.0810; neighbours 1 O at 1.52 Å, 3 Cd at 2.20–2.35 Å
O ×1 at 0.9031 0.7985 0.0843; neighbours 1 O at 1.53 Å, 3 Cd at 2.27–2.34 Å
O ×1 at 0.1027 0.3127 0.9201; neighbours 1 O at 1.52 Å, 3 Cd at 2.20–2.34 Å
O ×1 at 0.6535 0.7997 0.4678; neighbours 1 N at 1.29 Å, 1 Cd at 2.18 Å
O ×1 at 0.1253 0.0918 0.4545; neighbours 1 N at 1.25 Å
O ×1 at 0.3463 0.2672 0.5326; neighbours 1 N at 1.29 Å, 1 Cd at 2.18 Å
O ×1 at 0.8743 0.5456 0.5460; neighbours 1 N at 1.25 Å
O ×1 at 0.3913 0.5137 0.0797; neighbours 1 O at 1.57 Å, 3 Cd at 2.24–2.33 Å
O ×1 at 0.6106 0.5965 0.9179; neighbours 1 O at 1.57 Å, 3 Cd at 2.24–2.36 Å
O ×1 at 0.4689 0.5224 0.6512; neighbours 1 N at 1.22 Å
O ×1 at 0.5302 0.1735 0.3482; neighbours 1 N at 1.22 Å
O ×1 at 0.3814 0.9491 0.1865; neighbours 1 H at 0.97 Å, 3 Cd at 2.13–2.30 Å
O ×1 at 0.6182 0.1369 0.8144; neighbours 1 H at 0.97 Å, 3 Cd at 2.13–2.30 Å
Volume 312.7 Å³ per formula unit, formation energy -358 kcal/mol